## Crystal structure (computed, ±0.05 eV/atom)

### Sm2In
Space group P6_3/mmc (No. 194), 6 atoms in the conventional cell
Cell: a = 5.412 Å, c = 6.767 Å
Sm ×2 at 0.0000 0.0000 0.0000; neighbours 8 Sm at 3.38–3.55 Å, 6 In at 3.55 Å
Sm ×2 at 0.6667 0.3333 0.2500; neighbours 5 In at 3.12–3.38 Å, 12 Sm at 3.55–4.61 Å
In ×2 at 0.3333 0.6667 0.2500; neighbours 11 Sm at 3.12–3.55 Å
Volume 85.8 Å³ per formula unit, formation energy -0.495 eV/atom